## Crystal structures (computed, machine-learned potential, ±5 kJ/mol per atom)

### MnP4
Space group C2/c (No. 15), 80 atoms in the conventional cell
Cell: a = 10.478 Å, b = 5.080 Å, c = 21.681 Å, β = 94.65 °
Mn ×8 at 0.3163 0.7989 0.1819; neighbours 6 P at 2.21–2.40 Å, 1 Mn at 2.91 Å
Mn ×8 at 0.0747 0.1178 0.4298; neighbours 6 P at 2.22–2.34 Å, 2 Mn at 2.91–3.73 Å
P ×8 at 0.4749 0.5155 0.1704; neighbours 2 P at 2.19–2.27 Å, 2 Mn at 2.23–2.25 Å
P ×8 at 0.2247 0.8102 0.4508; neighbours 3 P at 2.17–2.24 Å, 1 Mn at 2.24 Å
P ×8 at 0.0317 0.3963 0.7999; neighbours 3 P at 2.19–2.23 Å, 1 Mn at 2.23 Å
P ×8 at 0.4208 0.9203 0.4257; neighbours 3 P at 2.21–2.24 Å, 1 Mn at 2.22 Å
P ×8 at 0.2303 0.5909 0.9165; neighbours 2 P at 2.17–2.22 Å, 2 Mn at 2.22 Å
P ×8 at 0.0767 0.1721 0.5370; neighbours 2 P at 2.22 Å, 2 Mn at 2.32–2.34 Å
P ×8 at 0.3284 0.6195 0.2847; neighbours 2 P at 2.21–2.27 Å, 2 Mn at 2.38–2.40 Å
P ×8 at 0.1607 0.5066 0.1691; neighbours 3 P at 2.21–2.23 Å, 1 Mn at 2.21 Å
Volume 71.9 Å³ per formula unit, formation energy −189 kJ/mol

### MnPdP
Space group P-62m (No. 189), 9 atoms in the conventional cell
Cell: a = 6.388 Å, c = 3.652 Å
Mn ×3 at 0.5976 0.0000 0.0000; neighbours 5 P at 2.57–2.67 Å, 6 Pd at 2.82–2.91 Å, 6 Mn at 3.37–3.65 Å
P ×2 at 0.3333 0.6667 0.5000; neighbours 3 Pd at 2.39 Å, 6 Mn at 2.67 Å
P ×1 at 0.0000 0.0000 0.0000; neighbours 6 Pd at 2.48 Å, 3 Mn at 2.57 Å
Pd ×3 at 0.2620 0.0000 0.5000; neighbours 4 P at 2.39–2.48 Å, 6 Mn at 2.82–2.91 Å, 2 Pd at 2.90 Å
Volume 43.0 Å³ per formula unit, formation energy −148 kJ/mol

### Mn3Pd20P6
Space group Fm-3m (No. 225), 116 atoms in the conventional cell
Cell: a = 11.907 Å
Mn ×8 at 0.7500 0.7500 0.7500; neighbours 16 Pd at 2.72–3.26 Å
Mn ×4 at 0.0000 0.5000 0.0000; neighbours 12 Pd at 2.89 Å, 6 P at 3.16 Å
P ×24 at 0.0000 0.5000 0.7349; neighbours 8 Pd at 2.33–2.43 Å, 1 Mn at 3.16 Å
Pd ×32 at 0.1181 0.6181 0.6181; neighbours 3 P at 2.43 Å, 1 Mn at 2.72 Å, 9 Pd at 2.81–2.94 Å
Pd ×48 at 0.1716 0.8284 0.5000; neighbours 2 P at 2.33 Å, 9 Pd at 2.64–2.94 Å, 3 Mn at 2.89–3.26 Å
Volume 422.0 Å³ per formula unit, formation energy −1506 kJ/mol

* * *

### RbMnP
Space group P4/nmm (No. 129), 6 atoms in the conventional cell, origin choice 2
Cell: a = 4.182 Å, c = 10.913 Å
Rb ×2 at 0.7500 0.7500 0.2748; neighbours 4 P at 3.38 Å, 4 Mn at 3.66 Å, 4 Rb at 4.18 Å
Mn ×2 at 0.2500 0.7500 0.0000; neighbours 4 P at 2.50 Å, 4 Mn at 2.96 Å, 4 Rb at 3.66 Å
P ×2 at 0.7500 0.7500 0.8749; neighbours 4 Mn at 2.50 Å, 4 Rb at 3.38 Å
Volume 95.4 Å³ per formula unit, formation energy -158 kJ/mol

### Rb2MnP2
Space group C2/m (No. 12), 10 atoms in the conventional cell
Cell: a = 6.418 Å, b = 4.568 Å, c = 10.866 Å, β = 90.36 °
Rb ×4 at 0.2519 0.0000 0.2065; neighbours 3 P at 3.30–3.37 Å, 3 Mn at 3.56–4.25 Å, 8 Rb at 3.94–5.03 Å
Mn ×2 at 0.5000 0.0000 0.5000; neighbours 6 P at 2.54–2.65 Å, 6 Rb at 3.56–4.25 Å
P ×4 at 0.1102 0.0000 0.5798; neighbours 1 P at 2.23 Å, 3 Mn at 2.54–2.65 Å, 3 Rb at 3.30–3.37 Å
Volume 159.3 Å³ per formula unit, formation energy -104 kJ/mol

### Rb2MnP2S6
Space group P2_1/c (No. 14), 22 atoms in the conventional cell
Cell: a = 6.170 Å, b = 12.183 Å, c = 8.967 Å, β = 124.48 °
Rb ×4 at 0.7975 0.3253 0.5242; neighbours 11 S at 3.36–4.09 Å
Mn ×2 at 0.5000 0.5000 0.0000; neighbours 6 S at 2.62–2.66 Å
P ×4 at 0.1549 0.4599 0.1272; neighbours 3 S at 2.01 Å, 1 P at 2.21 Å
S ×4 at 0.9724 0.0764 0.7489; neighbours 1 P at 2.01 Å, 1 Mn at 2.64 Å, 3 Rb at 3.42–3.50 Å
S ×4 at 0.7247 0.6690 0.9502; neighbours 1 P at 2.02 Å, 1 Mn at 2.66 Å, 4 Rb at 3.41–3.90 Å
S ×4 at 0.5509 0.0709 0.2457; neighbours 1 P at 2.02 Å, 1 Mn at 2.62 Å, 4 Rb at 3.36–4.09 Å
Volume 277.8 Å³ per formula unit, formation energy -1020 kJ/mol

### MnRhP
Space group P-62m (No. 189), 9 atoms in the conventional cell
Cell: a = 6.197 Å, c = 3.574 Å
Mn ×3 at 0.4026 0.4026 0.5000; neighbours 5 P at 2.49–2.60 Å, 6 Rh at 2.74–2.83 Å, 6 Mn at 3.27–3.57 Å
P ×2 at 0.6667 0.3333 0.0000; neighbours 3 Rh at 2.31 Å, 6 Mn at 2.60 Å
P ×1 at 0.0000 0.0000 0.5000; neighbours 6 Rh at 2.42 Å, 3 Mn at 2.49 Å
Rh ×3 at 0.7368 0.7368 0.0000; neighbours 4 P at 2.31–2.42 Å, 6 Mn at 2.74–2.83 Å, 2 Rh at 2.82 Å
Volume 39.6 Å³ per formula unit, formation energy -198 kJ/mol
Same arrangement of atoms: ErAgPb, TiOsP, CoNiP, NdPtSn

### Sc2Mn12P7
Space group P-6 (No. 174), 21 atoms in the conventional cell
Cell: a = 9.382 Å, c = 3.481 Å
Sc ×1 at 0.6667 0.3333 0.5000; neighbours 6 P at 2.74 Å, 12 Mn at 3.02–3.25 Å, 2 Sc at 3.48 Å
Sc ×1 at 0.3333 0.6667 0.0000; neighbours 6 P at 2.75 Å, 12 Mn at 3.02–3.56 Å, 2 Sc at 3.48 Å
Mn ×3 at 0.0511 0.6211 0.5000; neighbours 4 P at 2.29–2.34 Å, 7 Mn at 2.58–3.48 Å, 3 Sc at 3.02–3.25 Å
Mn ×3 at 0.2782 0.1147 0.5000; neighbours 4 P at 2.27–2.37 Å, 9 Mn at 2.56–3.48 Å, 1 Sc at 3.16 Å
Mn ×3 at 0.4354 0.0473 0.0000; neighbours 4 P at 2.29–2.33 Å, 7 Mn at 2.56–3.48 Å, 3 Sc at 3.02–3.20 Å
Mn ×3 at 0.0964 0.8670 0.0000; neighbours 5 P at 2.48–2.56 Å, 11 Mn at 2.72–3.48 Å, 1 Sc at 3.56 Å
P ×3 at 0.2910 0.8692 0.5000; neighbours 7 Mn at 2.29–2.51 Å, 2 Sc at 2.75 Å
P ×3 at 0.4222 0.2889 0.0000; neighbours 7 Mn at 2.29–2.48 Å, 2 Sc at 2.74 Å
P ×1 at 0.0000 0.0000 0.5000; neighbours 9 Mn at 2.27–2.56 Å
Volume 265.4 Å³ per formula unit, formation energy -1495 kJ/mol
Same arrangement of atoms: Er2Mn12P7

### Mn12SiP3
Space group P1 (No. 1), 16 atoms in the conventional cell
Cell: a = 4.532 Å, b = 6.827 Å, c = 6.859 Å, α = 84.21 °, β = 70.95 °, γ = 70.64 °
Mn ×1 at 0.9797 0.3910 0.6721; neighbours 2 P at 2.31–2.34 Å, 2 Si at 2.34–2.36 Å, 12 Mn at 2.55–3.52 Å
Mn ×1 at 0.0477 0.6111 0.3272; neighbours 4 P at 2.33–2.36 Å, 12 Mn at 2.54–3.54 Å
Mn ×1 at 0.6281 0.3275 0.3863; neighbours 3 P at 2.33–2.35 Å, 1 Si at 2.37 Å, 12 Mn at 2.50–3.61 Å
Mn ×1 at 0.3445 0.6770 0.6077; neighbours 3 P at 2.33–2.35 Å, 1 Si at 2.39 Å, 12 Mn at 2.57–3.61 Å
Mn ×1 at 0.0199 0.3895 0.0509; neighbours 1 Si at 2.32 Å, 2 P at 2.36–2.41 Å, 11 Mn at 2.50–3.61 Å
Mn ×1 at 0.4637 0.6117 0.9542; neighbours 2 P at 2.28–2.37 Å, 1 Si at 2.44 Å, 11 Mn at 2.52–3.53 Å
Mn ×1 at 0.5834 0.9551 0.3924; neighbours 3 P at 2.29–2.44 Å, 11 Mn at 2.54–3.51 Å
Mn ×1 at 0.9333 0.0435 0.6051; neighbours 2 P at 2.28–2.42 Å, 1 Si at 2.39 Å, 11 Mn at 2.53–3.48 Å
Mn ×1 at 0.6628 0.1848 0.0289; neighbours 1 Si at 2.37 Å, 1 P at 2.42 Å, 13 Mn at 2.43–3.54 Å
Mn ×1 at 0.8774 0.8109 0.9730; neighbours 2 P at 2.35–2.41 Å, 13 Mn at 2.43–3.52 Å
Mn ×1 at 0.1540 0.9749 0.1844; neighbours 2 P at 2.33–2.41 Å, 13 Mn at 2.42–3.55 Å
Mn ×1 at 0.3090 0.0225 0.8149; neighbours 1 P at 2.33 Å, 13 Mn at 2.42–3.61 Å, 1 Si at 2.43 Å
Si ×1 at 0.4647 0.3372 0.7510; neighbours 9 Mn at 2.32–2.44 Å
P ×1 at 0.5562 0.6637 0.2494; neighbours 9 Mn at 2.28–2.41 Å
P ×1 at 0.1932 0.2500 0.3394; neighbours 9 Mn at 2.29–2.42 Å
P ×1 at 0.7822 0.7497 0.6628; neighbours 9 Mn at 2.28–2.44 Å
Volume 189.2 Å³ per formula unit, formation energy -501 kJ/mol

### MnSiP2
Space group I-42d (No. 122), 16 atoms in the conventional cell
Cell: a = 5.579 Å, c = 10.220 Å
Mn ×4 at 0.5000 0.0000 0.7500; neighbours 4 P at 2.47 Å
Si ×4 at 0.0000 0.5000 0.7500; neighbours 4 P at 2.24 Å
P ×8 at 0.2500 0.2834 0.8750; neighbours 2 Si at 2.24 Å, 2 Mn at 2.47 Å
Volume 79.5 Å³ per formula unit, formation energy -130 kJ/mol
Same arrangement of atoms: BeZnO2, CuBS2, CdSnP2, CuAlSe2

### TaMnP
Space group Pnma (No. 62), 12 atoms in the conventional cell
Cell: a = 6.190 Å, b = 3.501 Å, c = 7.203 Å
Ta ×4 at 0.5309 0.7500 0.3300; neighbours 5 P at 2.57–2.63 Å, 6 Mn at 2.79–2.93 Å, 6 Ta at 3.03–3.50 Å
Mn ×4 at 0.8588 0.2500 0.4398; neighbours 4 P at 2.30–2.36 Å, 4 Mn at 2.62–3.50 Å, 6 Ta at 2.79–2.93 Å
P ×4 at 0.2689 0.7500 0.8683; neighbours 4 Mn at 2.30–2.36 Å, 5 Ta at 2.57–2.63 Å
Volume 39.0 Å³ per formula unit, formation energy -237 kJ/mol